# Crystal structures (computed, ±0.05 eV per atom)

Ce3Ni2Ga2
Space group Pbcm (No. 57), 28 atoms in the conventional cell
Cell: a = 5.636 Å, b = 8.137 Å, c = 12.861 Å
Ce ×8 at 0.1521 0.8955 0.5964; neighbours 4 Ni at 2.79–3.24 Å, 5 Ga at 3.11–3.33 Å, 9 Ce at 3.43–4.94 Å
Ce ×4 at 0.3469 0.2481 0.7500; neighbours 5 Ga at 3.02–3.22 Å, 4 Ni at 3.10 Å, 8 Ce at 3.64–4.42 Å
Ga ×4 at 0.8378 0.0999 0.7500; neighbours 2 Ni at 2.49 Å, 7 Ce at 3.02–3.13 Å
Ga ×4 at 0.3496 0.2500 0.5000; neighbours 4 Ni at 2.57 Å, 8 Ce at 3.22–3.33 Å
Ni ×8 at 0.6125 0.0324 0.5888; neighbours 3 Ga at 2.49–2.58 Å, 1 Ni at 2.66 Å, 6 Ce at 2.79–3.24 Å
Volume 147.4 Å³ per formula unit, formation energy -4.15 eV per formula unit

Pb2BO3F
Space group P6_3/m (No. 176), 42 atoms in the conventional cell
Cell: a = 7.213 Å, c = 14.436 Å
B ×6 at 0.3568 0.9918 0.7500; neighbours 3 O at 1.38 Å
Pb ×12 at 0.0095 0.6841 0.6050; neighbours 4 O at 2.23–3.08 Å, 2 F at 2.45–2.77 Å
O ×6 at 0.5532 0.0012 0.7500; neighbours 1 B at 1.38 Å, 2 Pb at 2.29 Å
O ×12 at 0.2653 0.9906 0.6661; neighbours 1 B at 1.38 Å, 3 Pb at 2.23–3.08 Å
F ×4 at 0.3333 0.6667 0.5713; neighbours 3 Pb at 2.45 Å
F ×2 at 0.0000 0.0000 0.5000; neighbours 6 Pb at 2.77 Å
Volume 108.4 Å³ per formula unit, formation energy -13.84 eV per formula unit

Sr2LaGa11O20
Space group Cm (No. 8), 68 atoms in the conventional cell
Cell: a = 15.209 Å, b = 11.616 Å, c = 5.070 Å, β = 107.95 °
Sr ×2 at 0.4934 0.5000 0.0063; neighbours 7 O at 2.45–3.10 Å
Sr ×2 at 0.2156 0.5000 0.7288; neighbours 7 O at 2.43–2.85 Å
La ×2 at 0.7832 0.5000 0.2811; neighbours 8 O at 2.34–3.24 Å
Ga ×4 at 0.9998 0.3677 0.5018; neighbours 6 O at 1.94–2.07 Å
Ga ×4 at 0.6428 0.3630 0.6405; neighbours 4 O at 1.82–1.84 Å
Ga ×4 at 0.3584 0.3647 0.3562; neighbours 4 O at 1.81–1.85 Å
Ga ×4 at 0.8615 0.2832 0.8403; neighbours 4 O at 1.83–1.85 Å
Ga ×4 at 0.1402 0.2861 0.1604; neighbours 4 O at 1.81–1.88 Å
Ga ×2 at 0.9980 0.5000 0.0030; neighbours 6 O at 1.90–2.07 Å
O ×4 at 0.6525 0.6413 0.0113; neighbours 2 Ga at 1.84–1.88 Å, 1 La at 2.61 Å, 1 Sr at 2.92 Å
O ×4 at 0.3548 0.6397 0.9900; neighbours 2 Ga at 1.84 Å, 2 Sr at 2.64–2.67 Å
O ×4 at 0.0755 0.3823 0.8865; neighbours 3 Ga at 1.82–2.01 Å, 1 Sr at 2.85 Å
O ×4 at 0.9140 0.3840 0.1212; neighbours 3 Ga at 1.83–2.07 Å, 1 La at 2.73 Å
O ×2 at 0.0631 0.5000 0.3878; neighbours 3 Ga at 1.90–1.99 Å, 1 Sr at 2.43 Å
O ×2 at 0.9284 0.5000 0.6167; neighbours 3 Ga at 1.92–2.07 Å, 1 La at 2.34 Å
O ×4 at 0.7616 0.3642 0.6242; neighbours 2 Ga at 1.83 Å, 1 La at 2.44 Å
O ×4 at 0.2406 0.3651 0.3661; neighbours 2 Ga at 1.81 Å, 1 Sr at 2.53 Å
O ×2 at 0.5998 0.5000 0.4800; neighbours 2 Ga at 1.82 Å, 1 Sr at 2.45 Å, 1 La at 3.24 Å
O ×2 at 0.4136 0.5000 0.4994; neighbours 2 Ga at 1.82 Å, 2 Sr at 2.48–3.10 Å
O ×4 at 0.0764 0.7508 0.4075; neighbours 3 Ga at 1.84–1.96 Å
O ×4 at 0.9245 0.7520 0.5925; neighbours 3 Ga at 1.85–1.94 Å
Volume 426.1 Å³ per formula unit, formation energy -86.12 eV per formula unit

Li3Cr3GaO8
Space group P1 (No. 1), 30 atoms in the conventional cell
Cell: a = 5.803 Å, b = 6.448 Å, c = 7.760 Å, α = 86.12 °, β = 78.25 °, γ = 77.07 °
Li ×1 at 0.5018 0.0038 0.0005; neighbours 6 O at 2.06–2.18 Å
Li ×1 at 0.1110 0.2519 0.2437; neighbours 6 O at 2.08–2.29 Å
Li ×1 at 0.2505 0.4994 0.5000; neighbours 6 O at 2.08–2.17 Å
Li ×1 at 0.3885 0.7500 0.7539; neighbours 6 O at 2.06–2.24 Å
Li ×1 at 0.9972 0.9983 0.0007; neighbours 6 O at 2.06–2.17 Å
Li ×1 at 0.7512 0.4982 0.5003; neighbours 6 O at 2.08–2.17 Å
Cr ×1 at 0.8087 0.6221 0.1250; neighbours 6 O at 1.96–2.02 Å
Cr ×1 at 0.3115 0.6197 0.1285; neighbours 6 O at 1.95–2.02 Å
Cr ×1 at 0.5637 0.1226 0.6249; neighbours 6 O at 1.96–2.00 Å
Cr ×1 at 0.6898 0.3788 0.8751; neighbours 6 O at 1.96–2.02 Å
Cr ×1 at 0.4438 0.8848 0.3662; neighbours 6 O at 1.86–1.98 Å
Cr ×1 at 0.0581 0.1123 0.6342; neighbours 6 O at 1.86–1.97 Å
Ga ×1 at 0.9363 0.8758 0.3762; neighbours 6 O at 1.95–2.04 Å
Ga ×1 at 0.1876 0.3849 0.8710; neighbours 6 O at 1.95–2.06 Å
O ×1 at 0.9112 0.3291 0.0421; neighbours 1 Ga at 1.95 Å, 2 Cr at 1.96 Å, 2 Li at 2.10 Å
O ×1 at 0.4022 0.3267 0.0425; neighbours 1 Ga at 1.97 Å, 2 Cr at 1.97 Å, 2 Li at 2.06–2.17 Å
O ×1 at 0.0232 0.5768 0.3044; neighbours 1 Ga at 1.97 Å, 2 Cr at 1.99–2.02 Å, 3 Li at 2.08–2.17 Å
O ×1 at 0.7860 0.0770 0.7971; neighbours 3 Cr at 1.86–2.00 Å, 2 Li at 2.15 Å
O ×1 at 0.5174 0.5944 0.3103; neighbours 3 Cr at 1.89–2.02 Å, 2 Li at 2.08–2.17 Å
O ×1 at 0.1672 0.8326 0.5442; neighbours 2 Cr at 1.90–1.97 Å, 1 Ga at 2.02 Å, 2 Li at 2.13–2.24 Å
O ×1 at 0.2804 0.0710 0.8000; neighbours 2 Cr at 1.97–1.98 Å, 1 Ga at 2.06 Å, 3 Li at 2.06–2.18 Å
O ×1 at 0.6474 0.8300 0.5403; neighbours 2 Cr at 1.94–1.96 Å, 1 Ga at 1.95 Å, 2 Li at 2.11 Å
O ×1 at 0.3369 0.1643 0.4583; neighbours 3 Cr at 1.91–1.99 Å, 2 Li at 2.14–2.29 Å
O ×1 at 0.7122 0.9237 0.2001; neighbours 2 Cr at 1.86–1.99 Å, 1 Ga at 2.04 Å, 2 Li at 2.13 Å
O ×1 at 0.2185 0.9272 0.2005; neighbours 2 Cr at 1.98–2.02 Å, 1 Ga at 1.98 Å, 3 Li at 2.08–2.17 Å
O ×1 at 0.4738 0.4246 0.6965; neighbours 1 Ga at 1.97 Å, 2 Cr at 1.99–2.02 Å, 3 Li at 2.09–2.16 Å
O ×1 at 0.8548 0.1678 0.4592; neighbours 2 Cr at 1.94–1.97 Å, 1 Ga at 1.96 Å, 2 Li at 2.11–2.13 Å
O ×1 at 0.5889 0.6716 0.9567; neighbours 3 Cr at 1.95–1.97 Å, 2 Li at 2.11 Å
O ×1 at 0.9832 0.4046 0.6897; neighbours 2 Cr at 1.90–2.02 Å, 1 Ga at 2.00 Å, 2 Li at 2.08–2.16 Å
O ×1 at 0.0974 0.6760 0.9581; neighbours 2 Cr at 1.96–1.98 Å, 1 Ga at 1.96 Å, 2 Li at 2.06–2.18 Å
Volume 138.5 Å³ per formula unit, formation energy -34.08 eV per formula unit

Sr2UO4
Space group I4/mmm (No. 139), 14 atoms in the conventional cell
Cell: a = 4.393 Å, c = 12.810 Å
Sr ×4 at 0.5000 0.5000 0.8540; neighbours 9 O at 2.32–3.13 Å
U ×2 at 0.5000 0.5000 0.5000; neighbours 6 O at 2.20–2.21 Å
O ×4 at 0.0000 0.5000 0.5000; neighbours 2 U at 2.20 Å, 4 Sr at 2.88 Å
O ×4 at 0.5000 0.5000 0.6728; neighbours 1 U at 2.21 Å, 5 Sr at 2.32–3.13 Å
Volume 123.6 Å³ per formula unit, formation energy -22.45 eV per formula unit
Same arrangement of atoms: Rb2HgF4, Sr2SnO4, Sr2HfO4, Ca2SnS4

MgHo2S4
Space group I-42d (No. 122), 28 atoms in the conventional cell
Cell: a = 8.107 Å, c = 8.423 Å
Ho ×8 at 0.7500 0.6361 0.8750; neighbours 8 S at 2.67–3.12 Å
Mg ×4 at 0.0000 0.5000 0.2500; neighbours 4 S at 2.58 Å
S ×16 at 0.8038 0.5669 0.5633; neighbours 1 Mg at 2.58 Å, 4 Ho at 2.67–3.12 Å
Volume 138.4 Å³ per formula unit, formation energy -14.94 eV per formula unit
Same arrangement of atoms: CdCe2Se4, CdNd2S4, MgLa2Se4, MgEu2S4